Reactions of Gd2O3 with oxides of group 4 (calculated, ±0.18 eV)

| element | reaction | reaction energy per formula unit formed (eV) | change in volume (%) |
| --- | --- | --- | --- |
| Ti | 2 TiO2 + Gd2O3 = Gd2Ti2O7 | -1.05 | -6.0 |
| Zr | 2 ZrO2 + Gd2O3 = Gd2Zr2O7 | -0.18 | -1.2 |
| Hf | 2 HfO2 + Gd2O3 = Gd2Hf2O7 | -0.34 | -1.1 |


Reactions of Y2O3 with oxides of the lanthanides (±0.3 eV)

element,reaction,energy per formula unit of product (eV),change in volume (%)
Sm,3 Sm2O3 + 5 Y2O3 ⟶ 2 Sm3Y5O12,0.12,0.1
Gd,3 Gd2O3 + 5 Y2O3 ⟶ 2 Gd3Y5O12,0.13,0.1
Dy,3 Dy2O3 + 5 Y2O3 ⟶ 2 Dy3Y5O12,-0.11,0.2


Reactions of Tl2O with oxides of group 5 (±0.08 eV)

- V: reaction V2O5 + Tl2O → 2 TlVO3, energy per formula unit of product -0.78 eV
- Nb: reaction Nb2O5 + Tl2O → 2 TlNbO3, energy per formula unit of product -0.49 eV
- Ta: reaction Ta2O5 + Tl2O → 2 TlTaO3, energy per formula unit of product -0.55 eV


Relaxed crystal structures (±0.03 eV/atom)

LiWCPO7
Space group P2_1 (No. 4), 22 atoms in the conventional cell
Cell: a = 4.863 Å, b = 6.394 Å, c = 9.079 Å, β = 94.80 °
Li ×2 at 0.3026 0.0009 0.6645; neighbours 4 O at 1.89–2.18 Å
P ×2 at 0.7703 0.2446 0.9160; neighbours 4 O at 1.52 Å
W ×2 at 0.7140 0.7458 0.8340; neighbours 6 O at 1.95–2.09 Å, 1 C at 2.50 Å
C ×2 at 0.8062 0.7598 0.5676; neighbours 3 O at 1.22–1.35 Å, 1 W at 2.50 Å
O ×2 at 0.3421 0.5601 0.1791; neighbours 1 P at 1.54 Å, 1 W at 2.03 Å, 1 Li at 2.18 Å
O ×2 at 0.5563 0.7598 0.6132; neighbours 1 C at 1.32 Å, 1 Li at 2.05 Å, 1 W at 2.09 Å
O ×2 at 0.0073 0.2893 0.3159; neighbours 1 C at 1.35 Å, 1 W at 2.02 Å, 1 Li at 2.04 Å
O ×2 at 0.7076 0.4406 0.8223; neighbours 1 P at 1.53 Å, 1 W at 1.95 Å
O ×2 at 0.3735 0.7536 0.9408; neighbours 1 P at 1.53 Å, 1 W at 1.99 Å
O ×2 at 0.0792 0.2220 0.9566; neighbours 1 P at 1.52 Å, 1 W at 2.08 Å
O ×2 at 0.8660 0.7268 0.4424; neighbours 1 C at 1.22 Å, 1 Li at 1.89 Å
Volume 140.6 Å³ per formula unit, formation energy -1.974 eV/atom

VSO8
Space group P2_1/c (No. 14), 40 atoms in the conventional cell
Cell: a = 8.437 Å, b = 8.159 Å, c = 9.051 Å, β = 116.19 °
V ×4 at 0.6387 0.1820 0.0400; neighbours 5 O at 1.59–2.15 Å
S ×4 at 0.6272 0.8846 0.8144; neighbours 4 O at 1.42–1.52 Å
O ×4 at 0.4343 0.2100 0.0754; neighbours 1 S at 1.52 Å, 1 V at 1.90 Å
O ×4 at 0.6183 0.0654 0.8518; neighbours 1 S at 1.52 Å, 1 V at 1.89 Å
O ×4 at 0.8018 0.8363 0.8506; neighbours 1 S at 1.42 Å
O ×4 at 0.8130 0.3160 0.1320; neighbours 1 V at 1.72 Å
O ×4 at 0.7207 0.0375 0.1692; neighbours 1 V at 1.59 Å
O ×4 at 0.4966 0.8655 0.6440; neighbours 1 S at 1.45 Å, 1 V at 2.15 Å
O ×4 at 0.7957 0.5196 0.0305; neighbours 1 O at 1.18 Å
O ×4 at 0.9282 0.5909 0.1065; neighbours 1 O at 1.18 Å
Volume 139.8 Å³ per formula unit, formation energy -1.221 eV/atom


Reactions of CoO with oxides of the pnictogens (±4 kcal/mol)

element  reaction                  energy per formula unit of product (kcal/mol)
P        P2O5 + 2 CoO ⟶ Co2P2O7    -74
As       As2O5 + 2 CoO ⟶ Co2As2O7  -42
Sb       Sb2O5 + 2 CoO ⟶ Co2Sb2O7  -8


Relaxed crystal structures (±0.7 kcal/mol per atom)

PbFe2Bi2TiO9
Space group Cmm2 (No. 35), 30 atoms in the conventional cell
Cell: a = 5.333 Å, b = 15.928 Å, c = 4.619 Å
Ti ×2 at 0.0000 0.5000 0.5197; neighbours 5 O at 1.73–1.95 Å
Fe ×4 at 0.5000 0.3357 0.5080; neighbours 5 O at 1.83–2.02 Å
Bi ×4 at 0.5000 0.8261 0.9386; neighbours 7 O at 2.24–2.79 Å
Pb ×2 at 0.5000 0.5000 0.9652; neighbours 8 O at 2.43–2.95 Å
O ×4 at 0.2500 0.7500 0.6510; neighbours 2 Fe at 2.02 Å, 2 Bi at 2.24 Å
O ×8 at 0.2440 0.4157 0.6416; neighbours 1 Ti at 1.95 Å, 1 Fe at 1.97 Å, 1 Bi at 2.37 Å, 1 Pb at 2.43 Å
O ×4 at 0.5000 0.6797 0.1165; neighbours 1 Fe at 1.83 Å, 3 Bi at 2.47–2.79 Å, 1 Pb at 2.95 Å
O ×2 at 0.0000 0.5000 0.1446; neighbours 1 Ti at 1.73 Å, 2 Pb at 2.79 Å
Volume 196.2 Å³ per formula unit, formation energy -612 kcal/mol

Li7CoMn4O12
Space group P1 (No. 1), 24 atoms in the conventional cell
Cell: a = 2.877 Å, b = 8.016 Å, c = 9.605 Å, α = 65.89 °, β = 87.34 °, γ = 89.71 °
Li ×1 at 0.9596 0.1733 0.6582; neighbours 6 O at 2.04–2.46 Å
Li ×1 at 0.5159 0.6676 0.1681; neighbours 6 O at 2.00–2.14 Å
Li ×1 at 0.4698 0.0034 0.4898; neighbours 6 O at 1.97–2.22 Å
Li ×1 at 0.0227 0.4801 0.0045; neighbours 6 O at 2.01–2.24 Å
Li ×1 at 0.9804 0.8482 0.3321; neighbours 6 O at 2.03–2.20 Å
Li ×1 at 0.5521 0.3264 0.8482; neighbours 5 O at 1.95–2.09 Å
Li ×1 at 0.5110 0.1666 0.1695; neighbours 6 O at 2.01–2.10 Å
Mn ×1 at 0.0333 0.0068 0.0068; neighbours 6 O at 1.78–2.00 Å
Mn ×1 at 0.9916 0.3270 0.3307; neighbours 6 O at 1.78–1.99 Å
Mn ×1 at 0.5191 0.8266 0.8390; neighbours 6 O at 1.89–2.19 Å, 1 Mn at 2.81 Å
Mn ×1 at 0.9798 0.6663 0.6613; neighbours 6 O at 1.89–2.22 Å, 1 Mn at 2.81 Å
Co ×1 at 0.4658 0.5044 0.4931; neighbours 6 O at 1.92–1.94 Å
O ×1 at 0.5472 0.0650 0.8531; neighbours 3 Mn at 1.96–1.99 Å, 3 Li at 2.04–2.46 Å
O ×1 at 0.9867 0.5664 0.3480; neighbours 2 Co at 1.92 Å, 1 Mn at 1.99 Å, 3 Li at 2.13–2.20 Å
O ×1 at 0.9728 0.9035 0.6743; neighbours 3 Mn at 1.90–2.19 Å, 3 Li at 2.10–2.22 Å
O ×1 at 0.5134 0.4087 0.1884; neighbours 2 Mn at 1.90 Å, 4 Li at 2.00–2.20 Å
O ×1 at 0.4390 0.7402 0.4991; neighbours 2 Mn at 1.89–2.16 Å, 1 Co at 1.92 Å, 3 Li at 2.03–2.10 Å
O ×1 at 0.0295 0.2334 0.9971; neighbours 1 Mn at 1.78 Å, 5 Li at 1.95–2.10 Å
O ×1 at 0.4722 0.2701 0.4836; neighbours 1 Co at 1.92 Å, 2 Mn at 1.96 Å, 3 Li at 2.08–2.13 Å
O ×1 at 0.0565 0.7616 0.9987; neighbours 3 Mn at 1.89–2.14 Å, 3 Li at 2.04–2.24 Å
O ×1 at 0.9909 0.1021 0.3370; neighbours 1 Mn at 1.78 Å, 5 Li at 1.97–2.07 Å
O ×1 at 0.5309 0.5892 0.8296; neighbours 3 Mn at 1.91–2.22 Å, 3 Li at 2.04–2.14 Å
O ×1 at 0.5135 0.9275 0.1487; neighbours 2 Mn at 1.90 Å, 4 Li at 2.01–2.17 Å
O ×1 at 0.9461 0.4355 0.6411; neighbours 2 Co at 1.93 Å, 1 Mn at 1.94 Å, 2 Li at 2.04–2.09 Å
Volume 202.0 Å³ per formula unit, formation energy -1158 kcal/mol